## Bi4N2Z3 (Pnma), Z = S, Se and Te (calculated, from a machine-learned potential, ±0.03 eV per atom)

compound,a (Å),b (Å),c (Å),volume per formula unit (Å³),Z–Bi distance (Å),energy of formation (eV per formula unit)
Bi4N2S3,6.760,10.797,10.706,195.4,2.51,1.71
Bi4N2Se3,6.991,10.877,10.994,209.0,2.64,1.68
Bi4N2Te3,7.359,11.087,11.662,237.9,2.86,2.69

---

## RF3 (Pnma), R = Sm, Eu, Tb, Dy, Ho, Er and Yb (±3 kJ/mol per atom)

SmF3: a 6.635 Å; b 7.020 Å; c 4.375 Å; volume per formula unit 50.9 Å³; formation energy -1693 kJ/mol. EuF3: a 6.581 Å; b 6.981 Å; c 4.371 Å; volume per formula unit 50.2 Å³; formation energy -1609 kJ/mol. TbF3: a 6.473 Å; b 6.903 Å; c 4.349 Å; volume per formula unit 48.6 Å³; formation energy -1698 kJ/mol. DyF3: a 6.420 Å; b 6.879 Å; c 4.354 Å; volume per formula unit 48.1 Å³; formation energy -1699 kJ/mol. HoF3: a 6.365 Å; b 6.843 Å; c 4.351 Å; volume per formula unit 47.4 Å³; formation energy -1703 kJ/mol. ErF3: a 6.325 Å; b 6.814 Å; c 4.341 Å; volume per formula unit 46.8 Å³; formation energy -1707 kJ/mol. YbF3: a 6.193 Å; b 6.756 Å; c 4.383 Å; volume per formula unit 45.9 Å³; formation energy -1637 kJ/mol.

---

## ZI3O9 (P2_1/c), Z = Ce, Pr, Nd, Eu and Gd (±0.7 kcal/mol per atom)

compound: CeI3O9, PrI3O9, NdI3O9, EuI3O9, GdI3O9
a (Å): 8.850, 8.822, 8.795, 8.746, 8.720
b (Å): 5.904, 5.890, 5.875, 5.876, 5.872
c (Å): 16.742, 16.693, 16.643, 16.534, 16.485
β (°): 114.7, 114.7, 114.7, 114.7, 114.7
Z–O distance (Å): 2.42, 2.40, 2.38, 2.35, 2.33
formation energy from the elements (kcal/mol): -334, -330, -331, -308, -330

---

## XIO (P4/nmm), X = La, Pr, Nd, Sm, Eu, Ho and Tm

{"compound": "LaIO", "a (Å)": "4.133", "c (Å)": "9.086", "energy of formation (kcal/mol)": "-213"}
{"compound": "PrIO", "a (Å)": "4.054", "c (Å)": "9.088", "energy of formation (kcal/mol)": "-209"}
{"compound": "NdIO", "a (Å)": "4.028", "c (Å)": "9.116", "energy of formation (kcal/mol)": "-209"}
{"compound": "SmIO", "a (Å)": "3.985", "c (Å)": "9.132", "energy of formation (kcal/mol)": "-208"}
{"compound": "EuIO", "a (Å)": "3.968", "c (Å)": "9.171", "energy of formation (kcal/mol)": "-187"}
{"compound": "HoIO", "a (Å)": "3.898", "c (Å)": "9.107", "energy of formation (kcal/mol)": "-209"}
{"compound": "TmIO", "a (Å)": "3.871", "c (Å)": "9.107", "energy of formation (kcal/mol)": "-208"}